# Relaxed crystal structure (computed, ±0.05 eV per atom)

Mg6ZrCd
Space group Amm2 (No. 38), 16 atoms in the conventional cell
Cell: a = 4.976 Å, b = 6.247 Å, c = 11.259 Å
Mg ×4 at 0.5000 0.2495 0.4222; neighbours 8 Mg at 3.07–3.15 Å, 2 Cd at 3.14–3.30 Å, 2 Zr at 3.19–3.25 Å
Mg ×4 at 0.0000 0.7573 0.0819; neighbours 8 Mg at 3.03–3.29 Å, 2 Zr at 3.10 Å, 2 Cd at 3.10 Å
Mg ×2 at 0.0000 0.0000 0.3307; neighbours 2 Zr at 3.05 Å, 10 Mg at 3.11–3.25 Å
Mg ×2 at 0.0000 0.5000 0.3223; neighbours 2 Cd at 3.06 Å, 10 Mg at 3.12–3.29 Å
Zr ×2 at 0.5000 0.0000 0.1747; neighbours 10 Mg at 3.05–3.25 Å, 2 Cd at 3.13 Å
Cd ×2 at 0.5000 0.5000 0.1641; neighbours 10 Mg at 3.06–3.30 Å, 2 Zr at 3.13 Å
Volume 175.0 Å³ per formula unit, formation energy 0.16 eV per formula unit